## Relaxed crystal structure (calculated, ±0.03 eV per atom)

### MnAg2GeTe4
Space group I-42m (No. 121), 16 atoms in the conventional cell
Cell: a = 6.234 Å, c = 12.612 Å
Mn ×2 at 0.5000 0.5000 0.0000
Ag ×4 at 0.5000 0.0000 0.7500
Ge ×2 at 0.0000 0.0000 0.0000
Te ×8 at 0.7376 0.2624 0.6211
Volume 245.1 Å³ per formula unit, formation energy -1.60 eV per formula unit